Crystal structure (computed, ±0.03 eV per atom)

Cu3Mn4O12
Space group Im-3 (No. 204), 38 atoms in the conventional cell
Cell: a = 7.094 Å
Mn ×8 at 0.2500 0.7500 0.2500
Cu ×6 at 0.0000 0.5000 0.0000
O ×24 at 0.6864 0.8177 0.0000
Volume 178.5 Å³ per formula unit, formation energy -25.84 eV per formula unit